# Lowest-energy products of mixtures of solids, 0 K (calculated, from a machine-learned potential)

TmN + Ta3N5: no products of lower energy found
H2S + IrS2: no products of lower energy found
Sb2O5 + 5 Zn -> 2 Sb + 5 ZnO   -7.71 ± 0.2 eV
ThO2 + Dy2O3: no products of lower energy found

---

WO3 + 3 Ba → W + 3 BaO
Formation energies (kJ/mol): WO3 -850.90; Ba 0.00; W 0.00; BaO -552.79.
ΔE = 1×(0.00) + 3×(-552.79) − 1×(-850.90) − 3×(0.00) ≈ -807 ± 13 kJ/mol

3 Np2Se5 + 10 La → Np + 10 LaSe + 5 NpSe
Formation energies (kJ/mol): Np2Se5 -950.0; La 0.0; Np 0.0; LaSe -426.8; NpSe -315.8.
ΔE = 1×(0.0) + 10×(-426.8) + 5×(-315.8) − 3×(-950.0) − 10×(0.0) ≈ -2997 ± 110 kJ/mol

---

Rb2O + La2O3 = 2 RbLaO2   -100 ± 13 kJ/mol
OsBr4 + 2 Fe = Os + 2 FeBr2   -408 ± 13 kJ/mol
FeCl2 + HgCl2: no products of lower energy found
RuSe2 + ZnSe: no products of lower energy found
2 Au2O3 + 3 Ir = 4 Au + 3 IrO2   -688 ± 20 kJ/mol
4 CrF3 + 3 Th = 4 Cr + 3 ThF4   -1751 ± 40 kJ/mol
CeO2 + Sn: no products of lower energy found
Eu2S3 + Ga2S3 = EuS2 + EuGa2S4   -64 ± 20 kJ/mol

---

EuF3 + CF4: no products of lower energy found
3 MnBr2 + 2 Ce = 3 Mn + 2 CeBr3   -6.02 ± 0.2 eV
12 Pr2Te3 + 5 Ti = 8 Pr3Te4 + Ti5Te4   -1.22 ± 1.5 eV
KBr + Th: no products of lower energy found